## Crystal structures (calculated, ±4 kJ/mol per atom)

NaSn2F5
Space group P4_2/nbc (No. 133), 64 atoms in the conventional cell, origin choice 2
Cell: a = 8.933 Å, c = 13.507 Å
Na ×4 at 0.7500 0.7500 0.5000; neighbours 8 F at 2.35–2.43 Å
Na ×4 at 0.7500 0.7500 0.7500; neighbours 6 F at 2.21–2.42 Å
Sn ×16 at 0.9289 0.4143 0.6181; neighbours 4 F at 2.05–2.48 Å
F ×8 at 0.0582 0.0582 0.7500; neighbours 2 Sn at 2.20 Å, 1 Na at 2.42 Å
F ×16 at 0.0988 0.1564 0.1359; neighbours 1 Sn at 2.05 Å, 2 Na at 2.21–2.43 Å
F ×16 at 0.6179 0.5361 0.0501; neighbours 2 Sn at 2.06–2.48 Å, 1 Na at 2.35 Å
Volume 134.7 Å³ per formula unit, formation energy -1971 kJ/mol

---

Na2SnF6
Space group P4_2/mnm (No. 136), 18 atoms in the conventional cell
Cell: a = 5.019 Å, c = 10.021 Å
Na ×4 at 0.5000 0.5000 0.3364; neighbours 6 F at 2.24–2.33 Å
Sn ×2 at 0.5000 0.5000 0.0000; neighbours 6 F at 1.96 Å
F ×4 at 0.2240 0.2240 0.0000; neighbours 1 Sn at 1.96 Å, 2 Na at 2.28 Å
F ×8 at 0.1860 0.1860 0.3557; neighbours 1 Sn at 1.96 Å, 2 Na at 2.24–2.33 Å
Volume 126.2 Å³ per formula unit, formation energy -2550 kJ/mol
Same arrangement of atoms: Cr2VO6, SrCa2I6, Mn2TeO6, Li2TiF6

---

NaSrTiF6
Space group P2_12_12_1 (No. 19), 36 atoms in the conventional cell
Cell: a = 5.418 Å, b = 9.497 Å, c = 10.196 Å
Na ×4 at 0.5519 0.1508 0.5812; neighbours 6 F at 2.23–2.35 Å
Sr ×4 at 0.0089 0.8114 0.6746; neighbours 7 F at 2.37–2.63 Å
Ti ×4 at 0.5316 0.4955 0.6291; neighbours 6 F at 1.91–2.02 Å
F ×4 at 0.7022 0.6456 0.0918; neighbours 1 Ti at 2.01 Å, 2 Na at 2.24–2.35 Å, 1 Sr at 2.63 Å
F ×4 at 0.7243 0.1178 0.7906; neighbours 1 Ti at 1.99 Å, 1 Na at 2.35 Å, 1 Sr at 2.37 Å
F ×4 at 0.7117 0.6627 0.5525; neighbours 1 Ti at 2.02 Å, 2 Sr at 2.48–2.57 Å
F ×4 at 0.6684 0.8284 0.8227; neighbours 1 Ti at 1.98 Å, 1 Na at 2.29 Å, 1 Sr at 2.39 Å
F ×4 at 0.8600 0.0031 0.5347; neighbours 1 Ti at 1.91 Å, 1 Na at 2.23 Å, 1 Sr at 2.45 Å
F ×4 at 0.6965 0.5078 0.7956; neighbours 1 Ti at 1.92 Å, 1 Na at 2.29 Å, 1 Sr at 2.47 Å
Volume 131.2 Å³ per formula unit, formation energy -3220 kJ/mol

---

NaSrVF6
Space group P2_12_12_1 (No. 19), 36 atoms in the conventional cell
Cell: a = 5.364 Å, b = 9.338 Å, c = 10.284 Å
Na ×4 at 0.5405 0.1492 0.5858; neighbours 6 F at 2.22–2.36 Å
Sr ×4 at 0.0079 0.8135 0.6749; neighbours 7 F at 2.37–2.72 Å
V ×4 at 0.5360 0.4987 0.6255; neighbours 6 F at 1.91–1.98 Å
F ×4 at 0.7122 0.6433 0.0865; neighbours 1 V at 1.93 Å, 2 Na at 2.23–2.35 Å, 1 Sr at 2.72 Å
F ×4 at 0.7089 0.1198 0.7958; neighbours 1 V at 1.91 Å, 1 Na at 2.36 Å, 1 Sr at 2.38 Å
F ×4 at 0.7203 0.6606 0.5473; neighbours 1 V at 1.98 Å, 2 Sr at 2.48–2.56 Å
F ×4 at 0.6591 0.8347 0.8152; neighbours 1 V at 1.95 Å, 1 Na at 2.28 Å, 1 Sr at 2.37 Å
F ×4 at 0.8577 0.0075 0.5347; neighbours 1 V at 1.91 Å, 1 Na at 2.22 Å, 1 Sr at 2.45 Å
F ×4 at 0.7163 0.5179 0.7872; neighbours 1 V at 1.93 Å, 1 Na at 2.26 Å, 1 Sr at 2.45 Å
Volume 128.8 Å³ per formula unit, formation energy -3062 kJ/mol

---

Na3TaF6
Space group C2/m (No. 12), 20 atoms in the conventional cell
Cell: a = 9.928 Å, b = 5.616 Å, c = 5.818 Å, β = 123.49 °
Na ×4 at 0.2536 0.0000 0.2144; neighbours 5 F at 2.28–2.36 Å
Na ×2 at 0.0000 0.5000 0.0000; neighbours 6 F at 2.19–2.43 Å
Ta ×2 at 0.0000 0.0000 0.5000; neighbours 6 F at 2.06–2.08 Å
F ×4 at 0.2703 0.5000 0.4182; neighbours 1 Ta at 2.06 Å, 2 Na at 2.28–2.43 Å
F ×8 at 0.0825 0.2283 0.8334; neighbours 1 Ta at 2.08 Å, 3 Na at 2.19–2.36 Å
Volume 135.3 Å³ per formula unit, formation energy -2764 kJ/mol

---

Na2TcF6
Space group P-31m (No. 162), 9 atoms in the conventional cell
Cell: a = 5.391 Å, c = 4.651 Å
Na ×2 at 0.3333 0.6667 0.5000; neighbours 6 F at 2.27 Å
Tc ×1 at 0.0000 0.0000 0.0000; neighbours 6 F at 1.93 Å
F ×6 at 0.2949 0.0000 0.7636; neighbours 1 Tc at 1.93 Å, 2 Na at 2.27 Å
Volume 117.0 Å³ per formula unit, formation energy -2313 kJ/mol
Same arrangement of atoms: Sr2CaI6, Ba2CaI6, Li2MnF6, Ba2SrI6

---

Na2ThF6
Space group Immm (No. 71), 18 atoms in the conventional cell
Cell: a = 4.040 Å, b = 5.508 Å, c = 11.472 Å
Na ×4 at 0.0000 0.5000 0.6750; neighbours 8 F at 2.36–2.50 Å
Th ×2 at 0.5000 0.0000 0.5000; neighbours 8 F at 2.25–2.39 Å
F ×4 at 0.5000 0.2689 0.0000; neighbours 2 Th at 2.39 Å, 2 Na at 2.50 Å
F ×8 at 0.5000 0.2461 0.6565; neighbours 1 Th at 2.25 Å, 3 Na at 2.36–2.47 Å
Volume 127.6 Å³ per formula unit, formation energy -3288 kJ/mol

---

Na2ThF6
Space group P321 (No. 150), 9 atoms in the conventional cell
Cell: a = 5.927 Å, c = 3.814 Å
Na ×2 at 0.6667 0.3333 0.5909; neighbours 9 F at 2.28–2.92 Å
Th ×1 at 0.0000 0.0000 0.0000; neighbours 9 F at 2.26–2.42 Å
F ×3 at 0.7478 0.7478 0.5000; neighbours 2 Na at 2.28 Å, 2 Th at 2.42 Å
F ×3 at 0.6192 0.0000 0.0000; neighbours 1 Th at 2.26 Å, 4 Na at 2.42–2.92 Å
Volume 116.0 Å³ per formula unit, formation energy -3316 kJ/mol